## Crystal structures (calculated, ±0.05 eV/atom)

VF5
Space group Pnma (No. 62), 48 atoms in the conventional cell
Cell: a = 7.404 Å, b = 5.360 Å, c = 15.973 Å
V ×4 at 0.4592 0.2500 0.3599
V ×4 at 0.1066 0.7500 0.3796
F ×8 at 0.3944 0.5143 0.6211
F ×4 at 0.2449 0.2500 0.9631
F ×4 at 0.4736 0.2500 0.7787
F ×8 at 0.5257 0.4859 0.9149
F ×8 at 0.2272 0.4993 0.8340
F ×4 at 0.1430 0.7500 0.9569
F ×4 at 0.0204 0.7500 0.7526
Volume 79.2 Å³ per formula unit, formation energy -2.606 eV/atom

Na10Y4Ta4Si9S3O48
Space group P1 (No. 1), 234 atoms in the conventional cell
Cell: a = 8.969 Å, b = 15.616 Å, c = 23.054 Å, α = 91.63 °, β = 90.46 °, γ = 90.42 °
Na: neighbours 4 to 8 O at 2.22–3.01 Å
Y: neighbours 6 O at 2.09–2.54 Å
Ta: neighbours 6 O at 1.85–2.30 Å
Si: neighbours 4 O at 1.57–1.72 Å
S: neighbours 4 O at 1.44–1.50 Å
O: neighbours 0 to 1 S at 1.44–1.50 Å, 0 to 1 Y at 2.09–2.54 Å, 0 to 1 Si at 1.57–1.72 Å, 0 to 3 Na at 2.22–3.01 Å, 0 to 1 Ta at 1.85–2.30 Å
Volume 1075.9 Å³ per formula unit, formation energy -2.826 eV/atom

CoH7C3NO7
Space group P2_12_12_1 (No. 19), 76 atoms in the conventional cell
Cell: a = 7.645 Å, b = 7.753 Å, c = 12.917 Å
Co ×4 at 0.5552 0.9936 0.5851
H ×4 at 0.5562 0.6698 0.7260
H ×4 at 0.3900 0.3007 0.4600
H ×4 at 0.2340 0.7770 0.5351
H ×4 at 0.2011 0.9699 0.7096
H ×4 at 0.0946 0.7620 0.7782
H ×4 at 0.9105 0.8208 0.7121
H ×4 at 0.9413 0.8821 0.8378
C ×4 at 0.4278 0.7276 0.7396
C ×4 at 0.3044 0.2781 0.5268
C ×4 at 0.3155 0.7689 0.4656
N ×4 at 0.0020 0.8573 0.7675
O ×4 at 0.3933 0.8659 0.6925
O ×4 at 0.3237 0.6537 0.8004
O ×4 at 0.3444 0.1627 0.5899
O ×4 at 0.1713 0.3731 0.5359
O ×4 at 0.4562 0.8502 0.4621
O ×4 at 0.2599 0.6756 0.3922
O ×4 at 0.0836 0.0086 0.7317
Volume 191.4 Å³ per formula unit, formation energy -0.874 eV/atom

Cr3Si5
Space group C2/m (No. 12), 32 atoms in the conventional cell
Cell: a = 4.836 Å, b = 10.976 Å, c = 7.811 Å, β = 99.41 °
Cr ×4 at 0.2661 0.5000 0.5794
Cr ×4 at 0.0000 0.3180 0.0000
Cr ×4 at 0.5000 0.7482 0.5000
Si ×8 at 0.7032 0.3297 0.2211
Si ×8 at 0.7916 0.6105 0.7000
Si ×4 at 0.7386 0.5000 0.9880
Volume 102.3 Å³ per formula unit, formation energy 0.071 eV/atom